# Relaxed crystal structure (calculated, machine-learned potential, ±6 kJ/mol per atom)

UH6C2O9
Space group P2_1/c (No. 14), 72 atoms in the conventional cell
Cell: a = 5.592 Å, b = 17.026 Å, c = 9.263 Å, β = 100.24 °
U ×4 at 0.7683 0.0686 0.2586; neighbours 7 O at 1.77–2.43 Å
H ×4 at 0.6499 0.7898 0.1757; neighbours 1 O at 0.98 Å
H ×4 at 0.7311 0.7587 0.4380; neighbours 1 O at 0.98 Å
H ×4 at 0.6878 0.2431 0.2673; neighbours 1 O at 0.99 Å
H ×4 at 0.5626 0.8521 0.2779; neighbours 1 O at 0.97 Å
H ×4 at 0.0438 0.7268 0.1407; neighbours 1 O at 0.99 Å
H ×4 at 0.8800 0.6849 0.4946; neighbours 1 O at 0.97 Å
C ×4 at 0.4898 0.9598 0.4624; neighbours 2 O at 1.25 Å, 1 C at 1.53 Å
C ×4 at 0.9743 0.9584 0.0248; neighbours 2 O at 1.24 Å, 1 C at 1.53 Å
O ×4 at 0.5695 0.7959 0.2604; neighbours 2 H at 0.97 Å
O ×4 at 0.8127 0.7669 0.0275; neighbours 2 H at 0.97 Å
O ×4 at 0.1766 0.7050 0.2148; neighbours 2 H at 0.99 Å, 1 U at 2.35 Å
O ×4 at 0.5757 0.9548 0.3463; neighbours 1 C at 1.26 Å, 1 U at 2.43 Å
O ×4 at 0.4828 0.0861 0.1463; neighbours 1 U at 1.77 Å
O ×4 at 0.3899 0.5937 0.0215; neighbours 1 C at 1.25 Å, 1 U at 2.40 Å
O ×4 at 0.9419 0.5557 0.1304; neighbours 1 U at 1.77 Å
O ×4 at 0.0474 0.5968 0.4539; neighbours 1 C at 1.26 Å, 1 U at 2.43 Å
O ×4 at 0.8656 0.9524 0.1304; neighbours 1 C at 1.24 Å, 1 U at 2.42 Å
Volume 216.9 Å³ per formula unit, formation energy -2832 kJ/mol